## Crystal structure (computed, machine-learned potential, ±5 kJ/mol per atom)

NaMg6Y
Space group Amm2 (No. 38), 16 atoms in the conventional cell
Cell: a = 5.254 Å, b = 6.651 Å, c = 11.567 Å
Na ×2 at 0.0000 0.5000 0.1577
Y ×2 at 0.5000 0.5000 0.3367
Mg ×4 at 0.5000 0.7494 0.0819
Mg ×2 at 0.5000 0.0000 0.3411
Mg ×4 at 0.0000 0.2510 0.4162
Mg ×2 at 0.0000 0.0000 0.1684
Volume 202.1 Å³ per formula unit, formation energy 47 kJ/mol